# Mixtures of solids and their lowest-energy products at 0 K (calculated, machine-learned potential)

YbCl3 + AsCl5: no products of lower energy found

Ga2O3 + Tl: no products of lower energy found

CrI3 + SiI4: no products of lower energy found

Ga2Te3 + PtTe2: no products of lower energy found
3 TcI4 + 4 Tm → 3 Tc + 4 TmI3   -21.90 ± 0.4 eV
NdF3 + YF3: no products of lower energy found

ThI4 + CrI3: no products of lower energy found
SrS + Ac2S3: no products of lower energy found
3 HgBr2 + 2 Al → 3 Hg + 2 AlBr3   −507 ± 20 kJ/mol
MoF6 + PuF4: no products of lower energy found
LuCl3 + Pb: no products of lower energy found
PbCl2 + NbCl5: no products of lower energy found
TcI4 + AsI3: no products of lower energy found
Lu2S3 + BeS: no products of lower energy found